## Relaxed crystal structures (computed, from a machine-learned potential, ±1.2 kcal/mol per atom)

### Sm3Ag
Space group P-1 (No. 2), 8 atoms in the conventional cell
Cell: a = 5.352 Å, b = 6.949 Å, c = 6.971 Å, α = 119.87 °, β = 90.01 °, γ = 90.15 °
Sm ×2 at 0.7496 0.6532 0.8993; neighbours 4 Ag at 2.98–4.00 Å, 10 Sm at 3.43–4.09 Å
Sm ×2 at 0.7505 0.2473 0.3491; neighbours 4 Ag at 2.98–3.97 Å, 10 Sm at 3.44–4.08 Å
Sm ×2 at 0.7502 0.1018 0.7545; neighbours 4 Ag at 2.98–3.99 Å, 10 Sm at 3.43–4.09 Å
Ag ×2 at 0.2504 0.3320 0.6664; neighbours 12 Sm at 2.98–4.00 Å
Volume 112.4 Å³ per formula unit, formation energy -7 kcal/mol

---

### SmAg2Sn
Space group Fm-3m (No. 225), 16 atoms in the conventional cell
Cell: a = 6.978 Å
Sm ×4 at 0.5000 0.5000 0.5000; neighbours 8 Ag at 3.02 Å, 6 Sn at 3.49 Å, 12 Sm at 4.93 Å
Ag ×8 at 0.7500 0.7500 0.7500; neighbours 4 Sm at 3.02 Å, 4 Sn at 3.02 Å, 6 Ag at 3.49 Å
Sn ×4 at 0.5000 0.0000 0.5000; neighbours 8 Ag at 3.02 Å, 6 Sm at 3.49 Å
Volume 85.0 Å³ per formula unit, formation energy -40 kcal/mol
Same arrangement of atoms: PmPd2Sb, ErLuRu2, LuMnRh2, UPd2Sb

---

### Sm2AgSn
Space group Fm-3m (No. 225), 16 atoms in the conventional cell
Cell: a = 7.462 Å
Sm ×8 at 0.2500 0.7500 0.2500; neighbours 4 Sn at 3.23 Å, 4 Ag at 3.23 Å, 6 Sm at 3.73 Å
Ag ×4 at 0.0000 0.0000 0.0000; neighbours 8 Sm at 3.23 Å
Sn ×4 at 0.5000 0.0000 0.0000; neighbours 8 Sm at 3.23 Å
Volume 103.9 Å³ per formula unit, formation energy -57 kcal/mol
Same arrangement of atoms: Ba2AgBi, LiPm2Ir, Y2AuZn, Eu2ZnIn

---

### SmYAg2
Space group Fm-3m (No. 225), 16 atoms in the conventional cell
Cell: a = 7.270 Å
Sm ×4 at 0.5000 0.5000 0.5000; neighbours 8 Ag at 3.15 Å, 6 Y at 3.63 Å
Y ×4 at 0.0000 0.0000 0.0000; neighbours 8 Ag at 3.15 Å, 6 Sm at 3.63 Å
Ag ×8 at 0.2500 0.7500 0.7500; neighbours 4 Sm at 3.15 Å, 4 Y at 3.15 Å
Volume 96.1 Å³ per formula unit, formation energy -24 kcal/mol
Same arrangement of atoms: MgDyHg2, Li2SrSn, Be2TiPt, YbHg2Al

---

### SmAg2Zn
Space group Fm-3m (No. 225), 16 atoms in the conventional cell
Cell: a = 6.857 Å
Sm ×4 at 0.0000 0.5000 0.0000; neighbours 8 Ag at 2.97 Å, 6 Zn at 3.43 Å, 12 Sm at 4.85 Å
Zn ×4 at 0.0000 0.0000 0.0000; neighbours 8 Ag at 2.97 Å, 6 Sm at 3.43 Å
Ag ×8 at 0.2500 0.2500 0.7500; neighbours 4 Zn at 2.97 Å, 4 Sm at 2.97 Å, 6 Ag at 3.43 Å
Volume 80.6 Å³ per formula unit, formation energy -18 kcal/mol
Same arrangement of atoms: ErZrRu2, YbRh2Ga, PaHfTc2, LaHoRu2

---

### AgSn3
Space group P6_3/mmc (No. 194), 8 atoms in the conventional cell
Cell: a = 6.458 Å, c = 5.297 Å
Ag ×2 at 0.6667 0.3333 0.2500; neighbours 12 Sn at 3.22 Å
Sn ×6 at 0.3400 0.1700 0.7500; neighbours 8 Sn at 3.16–3.29 Å, 4 Ag at 3.22 Å
Volume 95.7 Å³ per formula unit, formation energy 13 kcal/mol
Same arrangement of atoms: NaHg3, MgTi3, NiAu3, CrIr3